## Relaxed crystal structures (calculated, ±0.05 eV/atom)

### Be13W
Space group P1 (No. 1), 56 atoms in the conventional cell
Cell: a = 7.920 Å, b = 8.485 Å, c = 9.182 Å, α = 66.46 °, β = 66.91 °, γ = 63.61 °
Be ×1 at 0.7627 0.3090 0.0203; neighbours 8 Be at 2.13–2.34 Å, 1 W at 2.47 Å
Be ×1 at 0.9834 0.8743 0.3838; neighbours 9 Be at 2.08–2.37 Å, 1 W at 2.65 Å
Be ×1 at 0.0013 0.1990 0.8257; neighbours 9 Be at 2.09–2.38 Å, 3 W at 2.61–2.73 Å
Be ×1 at 0.7138 0.0304 0.0514; neighbours 5 Be at 2.15–2.38 Å, 1 W at 2.58 Å
Be ×1 at 0.1227 0.9365 0.5128; neighbours 9 Be at 2.04–2.32 Å, 1 W at 2.63 Å
Be ×1 at 0.8939 0.8144 0.6465; neighbours 7 Be at 1.96–2.31 Å, 3 W at 2.27–2.72 Å
Be ×1 at 0.0783 0.7067 0.0960; neighbours 9 Be at 2.01–2.30 Å, 2 W at 2.41–3.10 Å
Be ×1 at 0.8083 0.8069 0.2900; neighbours 6 Be at 2.24–2.40 Å, 1 W at 2.50 Å
Be ×1 at 0.7252 0.4491 0.7703; neighbours 8 Be at 2.10–2.34 Å, 1 W at 2.37 Å
Be ×1 at 0.8473 0.6609 0.5467; neighbours 9 Be at 2.07–2.33 Å, 2 W at 2.56–2.66 Å
Be ×1 at 0.2583 0.1450 0.6380; neighbours 8 Be at 2.01–2.31 Å, 3 W at 2.30–3.18 Å
Be ×1 at 0.7285 0.1791 0.7976; neighbours 9 Be at 2.14–2.36 Å, 1 W at 2.49 Å
Be ×1 at 0.8252 0.7027 0.0707; neighbours 6 Be at 2.12–2.33 Å, 2 W at 2.44–2.66 Å
Be ×1 at 0.0777 0.2370 0.0171; neighbours 8 Be at 2.11–2.39 Å, 2 W at 2.51–2.73 Å
Be ×1 at 0.5706 0.6187 0.9915; neighbours 6 Be at 2.06–2.34 Å, 2 W at 2.46–2.67 Å
Be ×1 at 0.8158 0.0822 0.5662; neighbours 8 Be at 1.96–2.34 Å, 2 W at 2.57–2.91 Å
Be ×1 at 0.2796 0.7490 0.1437; neighbours 9 Be at 2.01–2.27 Å, 1 W at 2.34 Å
Be ×1 at 0.0390 0.3946 0.5715; neighbours 7 Be at 2.04–2.26 Å, 1 W at 2.85 Å
Be ×1 at 0.6766 0.8979 0.8574; neighbours 5 Be at 2.15–2.33 Å, 3 W at 2.47–2.79 Å
Be ×1 at 0.1230 0.6047 0.3402; neighbours 10 Be at 1.99–2.40 Å
Be ×1 at 0.8336 0.1239 0.2433; neighbours 7 Be at 2.03–2.35 Å, 1 W at 2.58 Å
Be ×1 at 0.2248 0.6519 0.6960; neighbours 7 Be at 2.00–2.32 Å, 2 W at 2.40–2.65 Å
Be ×1 at 0.8241 0.4279 0.1530; neighbours 8 Be at 2.15–2.35 Å, 1 W at 2.54 Å
Be ×1 at 0.3463 0.6543 0.8771; neighbours 8 Be at 2.15–2.40 Å, 2 W at 2.51–2.61 Å
Be ×1 at 0.4477 0.4927 0.5196; neighbours 11 Be at 2.04–2.34 Å
Be ×1 at 0.2552 0.2450 0.1659; neighbours 9 Be at 2.08–2.38 Å
Be ×1 at 0.0151 0.9835 0.0673; neighbours 7 Be at 2.07–2.31 Å, 2 W at 2.37–2.64 Å
Be ×1 at 0.6136 0.7414 0.7415; neighbours 8 Be at 2.06–2.40 Å, 3 W at 2.37–2.52 Å
Be ×1 at 0.4858 0.4216 0.7477; neighbours 10 Be at 2.04–2.35 Å
Be ×1 at 0.3079 0.7468 0.3695; neighbours 10 Be at 2.12–2.36 Å
Be ×1 at 0.6554 0.2900 0.3928; neighbours 9 Be at 2.03–2.33 Å, 1 W at 2.56 Å
Be ×1 at 0.2330 0.3426 0.7533; neighbours 6 Be at 2.04–2.38 Å, 2 W at 2.35–2.86 Å
Be ×1 at 0.2043 0.0042 0.1928; neighbours 8 Be at 2.11–2.34 Å, 1 W at 2.76 Å
Be ×1 at 0.4254 0.1429 0.9467; neighbours 6 Be at 2.11–2.39 Å, 1 W at 2.37 Å
Be ×1 at 0.4711 0.5247 0.2624; neighbours 9 Be at 2.05–2.40 Å
Be ×1 at 0.3544 0.3378 0.4497; neighbours 10 Be at 2.01–2.38 Å, 1 W at 2.71 Å
Be ×1 at 0.4940 0.3318 0.9880; neighbours 10 Be at 2.04–2.40 Å
Be ×1 at 0.4808 0.9231 0.3183; neighbours 6 Be at 2.20–2.40 Å, 1 W at 2.48 Å
Be ×1 at 0.5643 0.6692 0.5479; neighbours 8 Be at 2.14–2.39 Å, 1 W at 2.65 Å
Be ×1 at 0.0023 0.1578 0.6041; neighbours 9 Be at 2.03–2.24 Å, 1 W at 2.43 Å
Be ×1 at 0.9711 0.4943 0.2826; neighbours 8 Be at 2.12–2.40 Å
Be ×1 at 0.6501 0.6093 0.3150; neighbours 10 Be at 2.12–2.40 Å
Be ×1 at 0.3027 0.4653 0.1697; neighbours 8 Be at 2.03–2.35 Å
Be ×1 at 0.2649 0.1591 0.4113; neighbours 8 Be at 2.02–2.32 Å, 1 W at 2.65 Å
Be ×1 at 0.5130 0.1842 0.6669; neighbours 8 Be at 2.04–2.38 Å, 2 W at 2.45–2.64 Å
Be ×1 at 0.1313 0.5906 0.5588; neighbours 10 Be at 1.99–2.38 Å, 1 W at 2.46 Å
Be ×1 at 0.4981 0.8255 0.1209; neighbours 8 Be at 2.02–2.27 Å, 1 W at 2.61 Å
Be ×1 at 0.7535 0.3879 0.5407; neighbours 9 Be at 2.15–2.34 Å
Be ×1 at 0.5285 0.2146 0.2376; neighbours 8 Be at 2.13–2.38 Å, 1 W at 2.48 Å
Be ×1 at 0.1518 0.5013 0.9717; neighbours 4 Be at 2.15–2.30 Å, 2 W at 2.42–2.83 Å
Be ×1 at 0.9901 0.2107 0.3488; neighbours 10 Be at 2.13–2.34 Å
Be ×1 at 0.3232 0.8807 0.6475; neighbours 6 Be at 2.04–2.40 Å, 3 W at 2.41–2.51 Å
W ×1 at 0.5987 0.9849 0.4968; neighbours 16 Be at 2.37–2.72 Å, 1 W at 3.32 Å
W ×1 at 0.9175 0.5422 0.8404; neighbours 16 Be at 2.27–2.85 Å, 1 W at 3.24 Å
W ×1 at 0.3308 0.9542 0.8831; neighbours 16 Be at 2.30–3.10 Å, 2 W at 3.12–3.32 Å
W ×1 at 0.0041 0.8841 0.8340; neighbours 16 Be at 2.40–3.18 Å, 2 W at 3.12–3.24 Å
Volume 122.3 Å³ per formula unit, formation energy 0.075 eV/atom

---

### LiMn3P4O16
Space group Pm (No. 6), 24 atoms in the conventional cell
Cell: a = 4.652 Å, b = 5.619 Å, c = 9.569 Å, β = 91.70 °
Li ×1 at 0.0622 0.5000 0.7359; neighbours 6 O at 1.87–2.23 Å
Mn ×1 at 0.9289 0.0000 0.2730; neighbours 6 O at 1.84–2.22 Å
Mn ×1 at 0.5504 0.0000 0.7725; neighbours 6 O at 1.87–1.93 Å
Mn ×1 at 0.4545 0.5000 0.2191; neighbours 6 O at 1.81–1.96 Å
P ×1 at 0.8917 0.5000 0.4103; neighbours 4 O at 1.46–1.60 Å
P ×1 at 0.5941 0.5000 0.9110; neighbours 4 O at 1.47–1.60 Å
P ×1 at 0.3918 0.0000 0.0818; neighbours 4 O at 1.50–1.57 Å
P ×1 at 0.1182 0.0000 0.5971; neighbours 4 O at 1.51–1.55 Å
O ×1 at 0.8477 0.5000 0.5603; neighbours 1 P at 1.46 Å, 1 Li at 1.93 Å
O ×2 at 0.7203 0.2948 0.3269; neighbours 1 P at 1.60 Å, 2 Mn at 1.96–2.00 Å
O ×1 at 0.7990 0.0000 0.6228; neighbours 1 P at 1.51 Å, 1 Mn at 1.87 Å
O ×1 at 0.7159 0.0000 0.1073; neighbours 1 P at 1.52 Å, 1 Mn at 1.84 Å
O ×1 at 0.6921 0.5000 0.0727; neighbours 1 P at 1.60 Å, 1 Mn at 1.81 Å
O ×2 at 0.7404 0.2784 0.8455; neighbours 1 P at 1.56 Å, 1 Mn at 1.92 Å, 1 Li at 2.23 Å
O ×1 at 0.3125 0.0000 0.9285; neighbours 1 P at 1.50 Å, 1 Mn at 1.88 Å
O ×2 at 0.2507 0.7866 0.1602; neighbours 1 P at 1.57 Å, 2 Mn at 1.94–2.22 Å
O ×1 at 0.2780 0.5000 0.9036; neighbours 1 P at 1.47 Å, 1 Li at 1.87 Å
O ×1 at 0.2040 0.5000 0.3697; neighbours 1 P at 1.51 Å, 1 Mn at 1.88 Å
O ×2 at 0.2899 0.7942 0.6680; neighbours 1 P at 1.55 Å, 1 Mn at 1.93 Å, 1 Li at 2.08 Å
O ×1 at 0.1507 0.0000 0.4378; neighbours 1 P at 1.54 Å, 1 Mn at 1.86 Å
Volume 250.0 Å³ per formula unit, formation energy -2.209 eV/atom

---

### RbKMg6O7
Space group Cm (No. 8), 30 atoms in the conventional cell
Cell: a = 5.876 Å, b = 5.996 Å, c = 11.722 Å, β = 92.39 °
K ×2 at 0.9340 0.0000 0.9716; neighbours 5 O at 2.59–2.72 Å
Rb ×2 at 0.4324 0.0000 0.9586; neighbours 6 O at 2.69–3.52 Å
Mg ×2 at 0.9730 0.0000 0.4782; neighbours 5 O at 1.94–2.17 Å
Mg ×2 at 0.4771 0.0000 0.5290; neighbours 5 O at 2.09 Å
Mg ×4 at 0.4515 0.7251 0.2007; neighbours 3 O at 1.88 Å
Mg ×4 at 0.7402 0.2515 0.6962; neighbours 5 O at 2.00–2.18 Å
O ×2 at 0.9595 0.0000 0.3128; neighbours 3 Mg at 1.88–1.94 Å
O ×2 at 0.9960 0.0000 0.7430; neighbours 4 Mg at 2.16–2.18 Å, 1 K at 2.72 Å, 1 Rb at 3.52 Å
O ×2 at 0.4925 0.0000 0.7084; neighbours 5 Mg at 2.10 Å, 1 Rb at 2.97 Å
O ×4 at 0.6934 0.2507 0.1020; neighbours 2 Mg at 1.88 Å, 2 K at 2.59–2.60 Å, 2 Rb at 2.69 Å
O ×4 at 0.7269 0.2511 0.5252; neighbours 5 Mg at 2.00–2.17 Å
Volume 206.3 Å³ per formula unit, formation energy -2.358 eV/atom

---

### BaPtIn3
Space group I4mm (No. 107), 10 atoms in the conventional cell
Cell: a = 4.751 Å, c = 11.457 Å
Ba ×2 at 0.5000 0.5000 0.5034; neighbours 12 In at 3.54–3.80 Å, 5 Pt at 3.68–4.22 Å, 4 Ba at 4.75 Å
In ×4 at 0.0000 0.5000 0.7620; neighbours 2 Pt at 2.69 Å, 6 In at 3.01–3.36 Å, 4 Ba at 3.65–3.80 Å
In ×2 at 0.0000 0.0000 0.6012; neighbours 1 Pt at 2.63 Å, 4 In at 3.01 Å, 4 Ba at 3.54 Å
Pt ×2 at 0.5000 0.5000 0.8716; neighbours 5 In at 2.63–2.69 Å, 5 Ba at 3.68–4.22 Å
Volume 129.3 Å³ per formula unit, formation energy -0.626 eV/atom
Same arrangement of atoms: CeNiGa3, SmNiGa3, CeCuGa3, SmCuAl3

---

### Mg16ZnAl12
Space group Cm (No. 8), 58 atoms in the conventional cell
Cell: a = 10.429 Å, b = 14.671 Å, c = 9.016 Å, β = 124.45 °
Mg ×2 at 0.8107 0.5000 0.7079; neighbours 5 Al at 2.91–3.13 Å, 7 Mg at 3.03–3.13 Å
Mg ×2 at 0.4962 0.5000 0.6538; neighbours 4 Mg at 3.02–3.12 Å, 6 Al at 3.05–3.08 Å, 1 Zn at 3.21 Å
Mg ×2 at 0.5026 0.5000 0.0036; neighbours 4 Mg at 3.12–3.19 Å, 12 Al at 3.14–3.23 Å
Mg ×2 at 0.8594 0.5000 0.3351; neighbours 1 Zn at 2.98 Å, 6 Al at 3.00–3.25 Å, 5 Mg at 3.06–3.30 Å
Mg ×4 at 0.0403 0.3650 0.0052; neighbours 5 Al at 2.84–3.08 Å, 6 Mg at 3.04–3.23 Å, 1 Zn at 3.12 Å
Mg ×4 at 0.9425 0.3444 0.6003; neighbours 5 Al at 2.86–3.20 Å, 7 Mg at 3.06–3.20 Å
Mg ×4 at 0.8420 0.8414 0.3986; neighbours 5 Al at 2.85–3.14 Å, 1 Zn at 2.96 Å, 7 Mg at 3.02–3.47 Å
Mg ×4 at 0.8262 0.8256 0.0044; neighbours 5 Mg at 3.04–3.47 Å, 6 Al at 3.08–3.12 Å
Mg ×4 at 0.0130 0.3080 0.3128; neighbours 5 Al at 2.85–3.22 Å, 7 Mg at 3.04–3.30 Å, 1 Zn at 3.09 Å
Mg ×4 at 0.1977 0.7991 0.6805; neighbours 5 Al at 2.87–3.09 Å, 7 Mg at 3.04–3.23 Å
Al ×2 at 0.1342 0.5000 0.8240; neighbours 3 Al at 2.70–2.74 Å, 8 Mg at 2.91–3.22 Å
Al ×2 at 0.3150 0.5000 0.1870; neighbours 3 Al at 2.70–2.75 Å, 1 Zn at 2.71 Å, 7 Mg at 2.92–3.20 Å
Al ×4 at 0.7678 0.4085 0.9902; neighbours 3 Al at 2.68–2.74 Å, 7 Mg at 2.84–3.14 Å
Al ×4 at 0.2250 0.4072 0.6339; neighbours 3 Al at 2.69–2.74 Å, 1 Zn at 2.79 Å, 7 Mg at 2.85–3.23 Å
Al ×4 at 0.0928 0.9067 0.3652; neighbours 3 Al at 2.67–2.75 Å, 8 Mg at 2.87–3.25 Å
Al ×4 at 0.9940 0.8141 0.8120; neighbours 3 Al at 2.69–2.75 Å, 8 Mg at 2.86–3.20 Å
Al ×4 at 0.1808 0.8140 0.1816; neighbours 3 Al at 2.67–2.75 Å, 8 Mg at 2.85–3.20 Å
Zn ×2 at 0.1375 0.5000 0.3193; neighbours 3 Al at 2.71–2.79 Å, 8 Mg at 2.96–3.21 Å
Volume 568.8 Å³ per formula unit, formation energy -0.028 eV/atom

---

### NaAu2Pb
Space group Fmmm (No. 69), 16 atoms in the conventional cell
Cell: a = 6.542 Å, b = 6.653 Å, c = 7.449 Å
Na ×4 at 0.0000 0.5000 0.5000; neighbours 8 Au at 2.98 Å, 6 Pb at 3.27–3.72 Å
Pb ×4 at 0.0000 0.0000 0.5000; neighbours 8 Au at 2.98 Å, 6 Na at 3.27–3.72 Å
Au ×8 at 0.7500 0.7500 0.7500; neighbours 4 Pb at 2.98 Å, 4 Na at 2.98 Å, 4 Au at 3.27–3.33 Å
Volume 81.0 Å³ per formula unit, formation energy -0.062 eV/atom